## Crystal structures (calculated, ±3 kJ/mol per atom)

### MgEr2S4
Space group P2_1/c (No. 14), 28 atoms in the conventional cell
Cell: a = 7.021 Å, b = 8.265 Å, c = 13.580 Å, β = 119.51 °
Er ×4 at 0.4650 0.9374 0.3371; neighbours 6 S at 2.62–2.84 Å
Er ×4 at 0.7480 0.1402 0.9934; neighbours 6 S at 2.66–2.76 Å
Mg ×4 at 0.2006 0.2421 0.3939; neighbours 4 S at 2.38–2.47 Å
S ×4 at 0.4115 0.2386 0.7961; neighbours 1 Mg at 2.43 Å, 3 Er at 2.68–2.77 Å
S ×4 at 0.9242 0.4360 0.3582; neighbours 1 Mg at 2.38 Å, 3 Er at 2.71–2.76 Å
S ×4 at 0.2122 0.9594 0.4480; neighbours 1 Mg at 2.44 Å, 3 Er at 2.73–2.84 Å
S ×4 at 0.4772 0.1446 0.0780; neighbours 1 Mg at 2.47 Å, 3 Er at 2.62–2.73 Å
Volume 171.4 Å³ per formula unit, formation energy -1393 kJ/mol

### MgErS3
Space group P-1 (No. 2), 10 atoms in the conventional cell
Cell: a = 5.587 Å, b = 6.780 Å, c = 6.827 Å, α = 62.08 °, β = 83.80 °, γ = 65.74 °
Er ×2 at 0.7935 0.1562 0.1920; neighbours 7 S at 2.67–3.26 Å
Mg ×2 at 0.3367 0.3337 0.4992; neighbours 6 S at 2.55–2.57 Å
S ×2 at 0.5404 0.6010 0.1942; neighbours 2 Mg at 2.55–2.56 Å, 2 Er at 2.76 Å
S ×2 at 0.9786 0.7063 0.1983; neighbours 2 Mg at 2.55 Å, 2 Er at 2.74–2.77 Å
S ×2 at 0.2561 0.0744 0.3564; neighbours 2 Mg at 2.56 Å, 3 Er at 2.67–3.26 Å
Volume 103.6 Å³ per formula unit, formation energy -775 kJ/mol

### MgEr2S4
Space group Cmc2_1 (No. 36), 28 atoms in the conventional cell
Cell: a = 3.738 Å, b = 12.345 Å, c = 12.705 Å
Er ×4 at 0.0000 0.1177 0.2147; neighbours 7 S at 2.68–2.96 Å
Er ×4 at 0.0000 0.3610 0.4170; neighbours 6 S at 2.65–2.72 Å
Mg ×4 at 0.0000 0.3747 0.0536; neighbours 6 S at 2.53–2.62 Å
S ×4 at 0.5000 0.2100 0.3641; neighbours 1 Mg at 2.62 Å, 4 Er at 2.72–2.90 Å
S ×4 at 0.0000 0.0139 0.0049; neighbours 2 Mg at 2.61 Å, 3 Er at 2.67–2.96 Å
S ×4 at 0.5000 0.2383 0.1045; neighbours 2 Mg at 2.60 Å, 3 Er at 2.68–2.77 Å
S ×4 at 0.0000 0.4631 0.2332; neighbours 1 Mg at 2.53 Å, 3 Er at 2.65–2.68 Å
Volume 146.6 Å³ per formula unit, formation energy -1487 kJ/mol

### MgEr2Se4
Space group Pca2_1 (No. 29), 56 atoms in the conventional cell
Cell: a = 13.080 Å, b = 7.769 Å, c = 13.203 Å
Er ×4 at 0.6080 0.3804 0.6864; neighbours 6 Se at 2.76–2.83 Å
Er ×4 at 0.6300 0.8801 0.3254; neighbours 6 Se at 2.75–2.85 Å
Er ×4 at 0.6322 0.1247 0.9905; neighbours 7 Se at 2.81–3.07 Å
Er ×4 at 0.6333 0.6245 0.9884; neighbours 7 Se at 2.81–3.05 Å
Mg ×4 at 0.6062 0.8741 0.6889; neighbours 6 Se at 2.65–2.81 Å
Mg ×4 at 0.6279 0.3729 0.3219; neighbours 6 Se at 2.66–2.77 Å
Se ×4 at 0.5111 0.3763 0.8778; neighbours 1 Mg at 2.77 Å, 4 Er at 2.80–2.92 Å
Se ×4 at 0.5358 0.8751 0.1305; neighbours 1 Mg at 2.80 Å, 4 Er at 2.83–2.99 Å
Se ×4 at 0.5177 0.8724 0.8703; neighbours 2 Mg at 2.66–2.77 Å, 3 Er at 2.79–2.93 Å
Se ×4 at 0.5422 0.3722 0.1364; neighbours 2 Mg at 2.69–2.81 Å, 3 Er at 2.83–3.01 Å
Se ×4 at 0.7130 0.3741 0.5050; neighbours 1 Mg at 2.66 Å, 3 Er at 2.76–2.81 Å
Se ×4 at 0.7133 0.8753 0.5188; neighbours 1 Mg at 2.65 Å, 3 Er at 2.78–2.83 Å
Se ×4 at 0.7301 0.6253 0.7785; neighbours 2 Mg at 2.76–2.79 Å, 3 Er at 2.77–3.05 Å
Se ×4 at 0.7279 0.1276 0.7784; neighbours 2 Mg at 2.74–2.79 Å, 3 Er at 2.75–3.07 Å
Volume 167.7 Å³ per formula unit, formation energy -1335 kJ/mol